Reactions of solids, 0 K (computed, from a machine-learned potential)

5 SrO + Au2O3 -> Sr5Au2O8
Formation energies (eV): SrO -6.148; Au2O3 -0.319; Sr5Au2O8 -33.629.
ΔE = 1×(-33.629) − 5×(-6.148) − 1×(-0.319) ≈ -2.57 ± 0.2 eV

2 La2O3 + 3 SrO -> Sr3La4O9
Formation energies (eV): La2O3 -18.57; SrO -6.15; Sr3La4O9 -54.85.
ΔE = 1×(-54.85) − 2×(-18.57) − 3×(-6.15) = 0.74 ± 0.3 eV

* * *

Reactions of CoO with oxides of group 14 (±11 kJ/mol)

- Si: reaction SiO2 + 2 CoO -> Co2SiO4, energy per formula unit of product -36 kJ/mol
- Ge: reaction GeO2 + 2 CoO -> Co2GeO4, energy per formula unit of product -59 kJ/mol
- Sn: reaction SnO2 + 2 CoO -> Co2SnO4, energy per formula unit of product -20 kJ/mol